Relaxed crystal structures (computed, machine-learned potential, ±0.05 eV per atom)

### HfZrC2
Space group P4/mmm (No. 123), 4 atoms in the conventional cell
Cell: a = 3.295 Å, c = 4.660 Å
Hf ×1 at 0.0000 0.0000 0.0000; neighbours 6 C at 2.33 Å, 8 Zr at 3.30 Å, 4 Hf at 3.30 Å
Zr ×1 at 0.5000 0.5000 0.5000; neighbours 6 C at 2.33 Å, 8 Hf at 3.30 Å, 4 Zr at 3.30 Å
C ×1 at 0.0000 0.0000 0.5000; neighbours 2 Hf at 2.33 Å, 4 Zr at 2.33 Å
C ×1 at 0.5000 0.5000 0.0000; neighbours 2 Zr at 2.33 Å, 4 Hf at 2.33 Å
Volume 50.6 Å³ per formula unit, formation energy -4.26 eV per formula unit
Same arrangement of atoms: HfMoC2, ThUTe2, Ce2SbTe

### InH5NOF4
Space group P-1 (No. 2), 24 atoms in the conventional cell
Cell: a = 5.736 Å, b = 6.190 Å, c = 6.728 Å, α = 69.93 °, β = 89.40 °, γ = 80.50 °
In ×2 at 0.4374 0.5856 0.7226; neighbours 6 F at 2.06–2.19 Å, 1 O at 2.13 Å
H ×2 at 0.7667 0.8658 0.5569; neighbours 1 O at 0.99 Å
H ×2 at 0.8985 0.6148 0.7105; neighbours 1 O at 0.98 Å
H ×2 at 0.9484 0.0574 0.1894; neighbours 1 N at 1.05 Å
H ×2 at 0.1192 0.1887 0.9875; neighbours 1 N at 1.04 Å
H ×2 at 0.2044 0.9024 0.1431; neighbours 1 N at 1.03 Å
N ×2 at 0.0629 0.0334 0.0730; neighbours 3 H at 1.03–1.05 Å, 1 N at 1.43 Å
O ×2 at 0.7532 0.7317 0.6876; neighbours 2 H at 0.98 Å, 1 In at 2.13 Å
F ×2 at 0.1432 0.4276 0.7818; neighbours 1 In at 2.06 Å
F ×2 at 0.6281 0.3243 0.9914; neighbours 2 In at 2.13–2.19 Å
F ×2 at 0.2196 0.9147 0.6333; neighbours 1 In at 2.10 Å
F ×2 at 0.3849 0.6879 0.3839; neighbours 2 In at 2.16 Å
Volume 110.5 Å³ per formula unit, formation energy -18.77 eV per formula unit

### Zr5Sb3P
Space group P6_3/mcm (No. 193), 18 atoms in the conventional cell
Cell: a = 8.441 Å, c = 5.971 Å
Zr ×4 at 0.3333 0.6667 0.5000; neighbours 6 Sb at 2.98 Å, 8 Zr at 2.99–3.55 Å
Zr ×6 at 0.7485 0.0000 0.2500; neighbours 2 P at 2.60 Å, 5 Sb at 2.95–3.23 Å, 10 Zr at 3.55–3.68 Å
Sb ×6 at 0.3987 0.0000 0.2500; neighbours 9 Zr at 2.95–3.23 Å
P ×2 at 0.0000 0.0000 0.5000; neighbours 6 Zr at 2.60 Å
Volume 184.2 Å³ per formula unit, formation energy -9.58 eV per formula unit
Same arrangement of atoms: V5BSi3, Tb5BSi3, Dy5Ge3C, La5Sn3C

### AlFePO5
Space group P2_1/c (No. 14), 32 atoms in the conventional cell
Cell: a = 7.105 Å, b = 10.469 Å, c = 5.472 Å, β = 98.08 °
Al ×4 at 0.8582 0.1739 0.5556; neighbours 4 O at 1.74–1.76 Å
Fe ×4 at 0.5173 0.3561 0.6082; neighbours 5 O at 2.02–2.16 Å
P ×4 at 0.2785 0.4021 0.0684; neighbours 4 O at 1.53 Å
O ×4 at 0.7686 0.2783 0.7570; neighbours 2 Al at 1.74 Å, 1 Fe at 2.03 Å
O ×4 at 0.1055 0.3239 0.1134; neighbours 1 P at 1.53 Å, 1 Al at 1.74 Å
O ×4 at 0.7845 0.0162 0.5986; neighbours 1 P at 1.53 Å, 1 Al at 1.76 Å
O ×4 at 0.4124 0.3185 0.9410; neighbours 1 P at 1.53 Å, 2 Fe at 2.10–2.13 Å
O ×4 at 0.6186 0.5481 0.6840; neighbours 1 P at 1.54 Å, 2 Fe at 2.02–2.16 Å
Volume 100.7 Å³ per formula unit, formation energy -21.20 eV per formula unit

### AgCoO3
Space group C2/c (No. 15), 40 atoms in the conventional cell
Cell: a = 11.361 Å, b = 8.003 Å, c = 4.888 Å, β = 94.06 °
Co ×4 at 0.0000 0.9073 0.7500; neighbours 6 O at 1.81–1.94 Å
Co ×4 at 0.0000 0.7295 0.2500; neighbours 6 O at 1.89–1.93 Å
Ag ×8 at 0.2379 0.6302 0.7654; neighbours 5 O at 2.11–2.73 Å
O ×8 at 0.9172 0.0930 0.9056; neighbours 3 Co at 1.87–1.94 Å, 1 Ag at 2.12 Å
O ×8 at 0.0964 0.7692 0.5772; neighbours 2 Co at 1.81–1.90 Å, 2 Ag at 2.11–2.73 Å
O ×8 at 0.0497 0.5434 0.0368; neighbours 1 O at 1.35 Å, 1 Co at 1.93 Å, 2 Ag at 2.69–2.72 Å
Volume 55.4 Å³ per formula unit, formation energy -2.55 eV per formula unit

### Sc2PdCu
Space group Fm-3m (No. 225), 16 atoms in the conventional cell
Cell: a = 6.524 Å
Sc ×8 at 0.2500 0.7500 0.7500; neighbours 4 Pd at 2.82 Å, 4 Cu at 2.82 Å, 6 Sc at 3.26 Å
Cu ×4 at 0.0000 0.0000 0.0000; neighbours 8 Sc at 2.82 Å, 6 Pd at 3.26 Å
Pd ×4 at 0.5000 0.0000 0.0000; neighbours 8 Sc at 2.82 Å, 6 Cu at 3.26 Å
Volume 69.4 Å³ per formula unit, formation energy -2.33 eV per formula unit
Same arrangement of atoms: Sc2AgAu, NbRu2Ge, KNa2Bi, TaTc2Sb

Relaxed crystal structures (±5 kJ/mol per atom)

VHg3
Space group P6_3/mmc (No. 194), 8 atoms in the conventional cell
Cell: a = 6.095 Å, c = 4.739 Å
V ×2 at 0.6667 0.3333 0.2500
Hg ×6 at 0.3410 0.1705 0.7500
Volume 76.2 Å³ per formula unit, formation energy 61 kJ/mol

---

YHg2
Space group P6/mmm (No. 191), 3 atoms in the conventional cell
Cell: a = 4.787 Å, c = 3.470 Å
Y ×1 at 0.0000 0.0000 0.0000
Hg ×2 at 0.3333 0.6667 0.5000
Volume 68.8 Å³ per formula unit, formation energy -176 kJ/mol

R3Hg in I4/mmm (No. 139): R = La, Ce, Pr, Nd, Pm and Sm (±0.05 eV per atom)

{"compound": "La3Hg", "a (Å)": "4.905", "c (Å)": "10.226", "shortest distance from R (Å)": "3.47", "formation energy (eV per formula unit)": "-0.93"}
{"compound": "Ce3Hg", "a (Å)": "4.765", "c (Å)": "9.819", "shortest distance from R (Å)": "3.37", "formation energy (eV per formula unit)": "-1.03"}
{"compound": "Pr3Hg", "a (Å)": "4.772", "c (Å)": "9.978", "shortest distance from R (Å)": "3.37", "formation energy (eV per formula unit)": "-1.02"}
{"compound": "Nd3Hg", "a (Å)": "4.748", "c (Å)": "9.938", "shortest distance from R (Å)": "3.36", "formation energy (eV per formula unit)": "-1.03"}
{"compound": "Pm3Hg", "a (Å)": "4.724", "c (Å)": "9.894", "shortest distance from R (Å)": "3.34", "formation energy (eV per formula unit)": "-1.00"}
{"compound": "Sm3Hg", "a (Å)": "4.708", "c (Å)": "9.882", "shortest distance from R (Å)": "3.33", "formation energy (eV per formula unit)": "-1.04"}